# Polymorphs of RuF6 (computed, machine-learned potential, ±1.1 kcal/mol)

a) Pnma, 93.5 Å³ per formula unit, energy above the lowest 0.0 kcal/mol
   Ru: 6 F at 1.81 Å
   F: 1 Ru at 1.82 Å
   F: 1 Ru at 1.82 Å
   F: 1 Ru at 1.82 Å
   F: 1 Ru at 1.81 Å
b) Im-3m, 121.5 Å³ per formula unit, energy above the lowest 5.2 kcal/mol
   Ru: 6 F at 1.81 Å
   F: 1 Ru at 1.81 Å

---

# Polymorphs of RuGa2 (±1.9 kJ/mol)

a) Fddd, 41.8 Å³ per formula unit, energy above the lowest 0.0 kJ/mol
   Ga: 5 Ru at 2.56–2.74 Å, 5 Ga at 2.58–2.77 Å
   Ru: 10 Ga at 2.56–2.74 Å, 4 Ru at 3.20 Å
b) Fd-3m, 48.1 Å³ per formula unit, energy above the lowest 139.3 kJ/mol
   Ga: 3 Ru at 2.48 Å, 3 Ga at 2.75 Å
   Ru: 6 Ga at 2.48 Å, 6 Ru at 3.24 Å

---

# Polymorphs of RuGe2C4Cl6O4 (±7 meV/atom)

A) P2_1/c, 361.1 Å³ per formula unit, energy above the lowest 0 meV/atom
   Ge: 3 Cl at 2.16 Å, 1 Ru at 2.47 Å
   Ru: 4 C at 1.97 Å, 2 Ge at 2.47 Å
   C: 1 O at 1.13 Å, 1 Ru at 1.97 Å
   Cl: 1 Ge at 2.16 Å
   O: 1 C at 1.13 Å
B) P2_1, 372.2 Å³ per formula unit, energy above the lowest 10 meV/atom
   Ge: 3 Cl at 2.15–2.18 Å, 1 Ru at 2.47 Å
   Ru: 4 C at 1.98–1.99 Å, 2 Ge at 2.47 Å
   C: 1 O at 1.13 Å, 1 Ru at 1.98–1.99 Å
   Cl: 1 Ge at 2.15–2.18 Å
   O: 1 C at 1.13 Å

---

# Polymorphs of RuH6CNI3 (±8 kJ/mol)

a) P1, 189.0 Å³ per formula unit, relative energy 0.0 kJ/mol; a = 7.394 Å, b = 7.434 Å, c = 13.845 Å, α = 84.8 °, β = 86.1 °, γ = 89.8 °
   H: 0 to 1 C at 1.08 Å, 0 to 1 N at 1.02 Å
   Ru: 5 to 6 I at 2.70–2.95 Å
   C: 3 H at 1.08 Å, 1 N at 1.47 Å
   I: 1 to 2 Ru at 2.70–2.95 Å
   N: 3 H at 1.02 Å, 1 C at 1.47 Å

b) P1, 188.0 Å³ per formula unit, relative energy 6.6 kJ/mol; a = 7.736 Å, b = 7.746 Å, c = 12.570 Å, α = 91.9 °, β = 92.0 °, γ = 91.3 °
   H: 0 to 1 C at 1.08 Å, 0 to 1 N at 1.02 Å
   Ru: 5 to 6 I at 2.67–2.95 Å
   C: 3 H at 1.08 Å, 1 N at 1.48 Å
   I: 1 to 2 Ru at 2.67–2.95 Å
   N: 3 H at 1.02 Å, 1 C at 1.48 Å

---

# Polymorphs of RuMo2Se4 (±7 meV/atom)

1) P1, 144.9 Å³ per formula unit, relative energy 45 meV/atom; a = 6.608 Å, b = 6.635 Å, c = 6.644 Å, α = 92.8 °, β = 92.8 °, γ = 94.0 °
   Mo: 5 Se at 2.50–2.64 Å, 1 to 2 Ru at 2.65–2.73 Å, 2 to 3 Mo at 2.62–2.69 Å
   Ru: 5 Se at 2.46–2.62 Å, 3 Mo at 2.65–2.73 Å, 1 Ru at 2.66 Å
   Se: 0 to 2 Ru at 2.46–2.62 Å, 1 to 3 Mo at 2.50–2.64 Å

2) P-1, 145.2 Å³ per formula unit, relative energy 0 meV/atom; a = 6.600 Å, b = 6.605 Å, c = 6.703 Å, α = 92.1 °, β = 94.3 °, γ = 93.9 °
   Mo: 5 Se at 2.51–2.63 Å, 2 Mo at 2.62–2.68 Å, 2 Ru at 2.66–2.70 Å
   Ru: 5 Se at 2.47–2.59 Å, 4 Mo at 2.66–2.70 Å
   Se: 1 to 2 Ru at 2.47–2.59 Å, 2 to 3 Mo at 2.51–2.63 Å

3) P-1, 144.8 Å³ per formula unit, relative energy 1 meV/atom; a = 6.602 Å, b = 9.142 Å, c = 9.638 Å, α = 90.0 °, β = 90.8 °, γ = 95.1 °
   Mo: 5 Se at 2.51–2.64 Å, 2 Mo at 2.61–2.67 Å, 2 Ru at 2.66–2.72 Å
   Ru: 5 Se at 2.47–2.62 Å, 4 Mo at 2.66–2.72 Å
   Se: 1 to 2 Ru at 2.47–2.62 Å, 2 to 3 Mo at 2.51–2.64 Å

---

# Polymorphs of RuN (±1.3 kJ/mol)

1) F-43m, 23.0 Å³ per formula unit, relative energy 0.0 kJ/mol
   Ru: 4 N at 1.95 Å
   N: 4 Ru at 1.95 Å

2) Cmc2_1, 19.9 Å³ per formula unit, relative energy 31.6 kJ/mol
   Ru: 6 N at 2.00–2.34 Å, 2 Ru at 2.64 Å
   N: 6 Ru at 2.00–2.34 Å